Crystal structures of NbFeSi (calculated, from a machine-learned potential, ±1.9 kJ/mol)

a) Pnma, 40.5 Å³ per formula unit, energy above the lowest 0.0 kJ/mol
   Nb: 6 Si at 2.64–3.39 Å, 6 Fe at 2.76–2.91 Å, 6 Nb at 3.21–3.71 Å
   Fe: 4 Si at 2.30–2.39 Å, 2 Fe at 2.76 Å, 6 Nb at 2.76–2.91 Å
   Si: 4 Fe at 2.30–2.39 Å, 6 Nb at 2.64–3.39 Å
b) Pmn2_1, 40.2 Å³ per formula unit, energy above the lowest 17.3 kJ/mol
   Nb: 3 to 7 Si at 2.56–3.10 Å, 4 to 8 Fe at 2.70–3.33 Å, 4 to 6 Nb at 2.90–3.57 Å
   Fe: 2 to 6 Si at 2.26–2.55 Å, 2 to 4 Fe at 2.34–2.54 Å, 5 to 7 Nb at 2.70–3.33 Å
   Si: 1 to 6 Fe at 2.26–2.55 Å, 0 to 2 Si at 2.41–2.46 Å, 4 to 7 Nb at 2.56–3.10 Å
c) Cmcm, 40.8 Å³ per formula unit, energy above the lowest 16.0 kJ/mol
   Nb: 5 Si at 2.60–2.71 Å, 6 Fe at 2.91 Å, 6 Nb at 3.14–3.64 Å
   Fe: 4 Si at 2.33 Å, 2 Fe at 2.45 Å, 6 Nb at 2.91 Å
   Si: 4 Fe at 2.33 Å, 5 Nb at 2.60–2.71 Å

Crystal structures of NbH (±0.3 kcal/mol)

1) Cmme, 20.6 Å³ per formula unit, relative energy 0.0 kcal/mol; a = 3.615 Å, b = 4.776 Å, c = 4.764 Å
   Nb (0.000, 0.750, 0.267): 4 H at 1.96 Å, 2 Nb at 2.86 Å
   H (0.750, 0.000, 0.000): 4 Nb at 1.96 Å

2) I4/mmm, 19.8 Å³ per formula unit, relative energy 1.4 kcal/mol; a = 3.199 Å, c = 3.875 Å
   Nb (0.500, 0.500, 0.500): 6 H at 1.94–2.26 Å
   H (0.000, 0.000, 0.500): 6 Nb at 1.94–2.26 Å